Polymorphs of KBaLaMnO6 (calculated, machine-learned potential, ±7 meV/atom)

A) F-43m, 147.7 Å³ per formula unit, energy above the lowest 23 meV/atom
   K: 12 O at 2.98 Å
   Ba: 12 O at 2.98 Å
   La: 6 O at 2.34 Å
   Mn: 6 O at 1.86 Å
   O: 1 Mn at 1.86 Å, 1 La at 2.34 Å, 2 Ba at 2.98 Å, 2 K at 2.98 Å

B) Amm2, 148.2 Å³ per formula unit, energy above the lowest 0 meV/atom
   K: 12 O at 2.90–3.22 Å
   Ba: 12 O at 2.81–3.12 Å
   La: 6 O at 2.27–2.40 Å
   Mn: 6 O at 1.74–1.93 Å
   O: 1 Mn at 1.74–1.93 Å, 1 La at 2.27–2.40 Å, 2 K at 2.90–3.22 Å, 2 Ba at 2.81–3.12 Å

Polymorphs of KBaLaSeO6 (±1.5 kcal/mol)

1) F-43m, 141.9 Å³ per formula unit, energy above the lowest 0.0 kcal/mol
   K: 12 O at 2.94 Å
   Ba: 12 O at 2.94 Å
   La: 6 O at 2.34 Å
   Se: 6 O at 1.80 Å
   O: 1 Se at 1.80 Å, 1 La at 2.34 Å, 2 Ba at 2.94 Å, 2 K at 2.94 Å
2) P4_2/mmc, 142.2 Å³ per formula unit, energy above the lowest 0.0 kcal/mol
   K: 12 O at 2.94–2.96 Å
   Ba: 12 O at 2.92–2.94 Å
   La: 6 O at 2.34 Å
   Se: 6 O at 1.80 Å
   O: 1 Se at 1.80 Å, 1 La at 2.34 Å, 2 Ba at 2.92 Å, 2 K at 2.96 Å
   O: 1 Se at 1.80 Å, 1 La at 2.35 Å, 2 Ba at 2.94 Å, 2 K at 2.94 Å

Polymorphs of KBaMg6 (±1.2 kcal/mol)

a) Pm, 246.6 Å³ per formula unit, relative energy 7.7 kcal/mol
   K: 2 Ba at 3.40 Å, 11 Mg at 3.53–4.10 Å
   Ba: 2 K at 3.40 Å, 11 Mg at 3.56–4.21 Å, 2 Ba at 5.11 Å
   Mg: 8 Mg at 3.02–3.46 Å, 2 Ba at 3.56–3.78 Å, 1 K at 4.10 Å
   Mg: 8 Mg at 3.04–3.45 Å, 2 K at 3.53–3.80 Å, 1 Ba at 4.21 Å
   Mg: 6 Mg at 3.02–3.45 Å, 2 K at 3.61 Å, 2 Ba at 3.70 Å
   Mg: 6 Mg at 3.04–3.45 Å, 2 Ba at 3.65 Å, 2 K at 3.71 Å
   Mg: 8 Mg at 3.14–3.45 Å, 2 K at 3.79 Å, 2 Ba at 3.86 Å
   Mg: 8 Mg at 3.16–3.46 Å, 2 Ba at 3.76 Å, 2 K at 3.93 Å

b) Pm, 263.1 Å³ per formula unit, relative energy 0.0 kcal/mol
   K: 11 Mg at 3.74–4.30 Å, 4 Ba at 4.37–4.48 Å
   Ba: 11 Mg at 3.72–4.28 Å, 4 K at 4.37–4.48 Å, 2 Ba at 5.09 Å
   Mg: 6 Mg at 3.05–3.21 Å, 2 K at 3.77 Å, 2 Ba at 3.84 Å
   Mg: 6 Mg at 3.05–3.16 Å, 2 Ba at 3.72 Å, 1 K at 3.89 Å
   Mg: 6 Mg at 3.10–3.22 Å, 2 Ba at 3.77 Å, 2 K at 3.97–4.30 Å
   Mg: 6 Mg at 3.01–3.22 Å, 2 Ba at 3.78 Å, 2 K at 3.85 Å
   Mg: 6 Mg at 3.01–3.20 Å, 2 K at 3.74 Å, 1 Ba at 3.91 Å
   Mg: 6 Mg at 3.05–3.21 Å, 2 K at 3.81 Å, 2 Ba at 3.98–4.28 Å

Polymorphs of KBaTbBiO6 (±1.5 kcal/mol)

a) F-43m, 149.0 Å³ per formula unit, energy above the lowest 1.1 kcal/mol
   K: 12 O at 2.98 Å
   Ba: 12 O at 2.98 Å
   Tb: 6 O at 2.13 Å
   Bi: 6 O at 2.08 Å
   O: 1 Bi at 2.08 Å, 1 Tb at 2.13 Å, 2 Ba at 2.98 Å, 2 K at 2.98 Å
b) P4_2/mmc, 149.3 Å³ per formula unit, energy above the lowest 0.0 kcal/mol
   K: 12 O at 2.98–3.02 Å
   Ba: 12 O at 2.94–2.98 Å
   Tb: 6 O at 2.13 Å
   Bi: 6 O at 2.08 Å
   O: 1 Bi at 2.08 Å, 1 Tb at 2.13 Å, 2 K at 2.98 Å, 2 Ba at 2.98 Å
   O: 1 Bi at 2.08 Å, 1 Tb at 2.13 Å, 2 Ba at 2.94 Å, 2 K at 3.02 Å